Crystal structures of MgSm4Mn2Ti2O12 (calculated, machine-learned potential, ±7 meV/atom)

1) P1, 260.7 Å³ per formula unit, energy above the lowest 34 meV/atom
   Sm: 7 to 9 O at 2.21–3.13 Å
   Mg: 4 O at 1.85–1.93 Å
   Ti: 5 to 6 O at 1.83–2.19 Å
   Mn: 6 O at 2.04–2.45 Å
   O: 0 to 1 Mg at 1.85–1.93 Å, 0 to 1 Ti at 1.83–2.19 Å, 1 Mn at 2.04–2.45 Å, 2 to 3 Sm at 2.21–3.13 Å
2) P1, 263.2 Å³ per formula unit, energy above the lowest 0 meV/atom
   Sm: 8 O at 2.28–3.28 Å
   Mg: 4 O at 1.91–2.02 Å
   Ti: 6 O at 1.99–2.14 Å, 0 to 1 Mn at 2.86 Å
   Mn: 4 to 5 O at 1.96–2.31 Å, 0 to 1 Ti at 2.86 Å
   O: 0 to 1 Mg at 1.91–2.02 Å, 1 Ti at 1.99–2.14 Å, 2 to 3 Sm at 2.28–3.28 Å, 0 to 2 Mn at 1.96–2.31 Å
3) P1, 269.0 Å³ per formula unit, energy above the lowest 81 meV/atom
   Sm: 6 to 8 O at 2.22–3.27 Å
   Mg: 5 O at 1.91–2.17 Å
   Ti: 6 O at 1.97–2.36 Å
   Mn: 4 to 5 O at 2.00–2.45 Å
   O: 0 to 1 Mn at 2.00–2.45 Å, 1 Ti at 1.97–2.36 Å, 2 to 3 Sm at 2.22–3.27 Å, 0 to 1 Mg at 1.91–2.17 Å
4) P1, 268.0 Å³ per formula unit, energy above the lowest 7 meV/atom
   Sm: 7 O at 2.25–2.78 Å
   Mg: 5 O at 1.99–2.18 Å
   Ti: 6 O at 1.93–2.30 Å
   Mn: 4 to 5 O at 2.04–2.23 Å
   O: 1 Ti at 1.93–2.30 Å, 0 to 1 Mg at 1.99–2.18 Å, 2 to 3 Sm at 2.25–2.78 Å, 0 to 1 Mn at 2.04–2.23 Å

* * *

Crystal structures of SmTiO3 (±3 kJ/mol)

A) Pm-3m, 58.4 Å³ per formula unit, relative energy 20.8 kJ/mol
   Sm: 12 O at 2.74 Å
   Ti: 6 O at 1.94 Å
   O: 2 Ti at 1.94 Å, 4 Sm at 2.74 Å

B) Pnma, 58.8 Å³ per formula unit, relative energy 0.0 kJ/mol
   Sm: 9 O at 2.32–3.21 Å
   Ti: 6 O at 2.00–2.06 Å
   O: 2 Ti at 2.02–2.06 Å, 3 Sm at 2.36–2.68 Å
   O: 2 Ti at 2.00 Å, 3 Sm at 2.32–3.21 Å

* * *

Relaxed crystal structures (±5 kJ/mol per atom)

### Sm4TiFe33
Space group Cm (No. 8), 76 atoms in the conventional cell
Cell: a = 9.668 Å, b = 8.535 Å, c = 12.894 Å, β = 99.55 °
Sm ×2 at 0.6544 0.0000 0.6737; neighbours 18 Fe at 3.01–3.35 Å, 1 Ti at 3.17 Å, 3 Sm at 3.91–4.94 Å
Sm ×2 at 0.6589 0.0000 0.1696; neighbours 19 Fe at 3.02–3.28 Å, 4 Sm at 3.98–4.93 Å
Sm ×2 at 0.3411 0.0000 0.8309; neighbours 19 Fe at 3.02–3.27 Å, 4 Sm at 3.91–4.94 Å
Sm ×2 at 0.3401 0.0000 0.3287; neighbours 19 Fe at 3.01–3.28 Å, 3 Sm at 3.98–4.93 Å
Ti ×2 at 0.9078 0.0000 0.5462; neighbours 13 Fe at 2.39–2.80 Å, 1 Sm at 3.17 Å
Fe ×2 at 0.3413 0.0000 0.5782; neighbours 9 Fe at 2.45–2.64 Å, 3 Sm at 3.07–3.26 Å
Fe ×2 at 0.3432 0.0000 0.0771; neighbours 9 Fe at 2.46–2.64 Å, 3 Sm at 3.09–3.25 Å
Fe ×4 at 0.5937 0.7485 0.8295; neighbours 9 Fe at 2.45–2.65 Å, 3 Sm at 3.06–3.25 Å
Fe ×4 at 0.5931 0.7489 0.3283; neighbours 9 Fe at 2.46–2.63 Å, 3 Sm at 3.10–3.25 Å
Fe ×2 at 0.6569 0.0000 0.9232; neighbours 9 Fe at 2.46–2.65 Å, 3 Sm at 3.09–3.21 Å
Fe ×2 at 0.6568 0.0000 0.4202; neighbours 8 Fe at 2.48–2.61 Å, 1 Ti at 2.69 Å, 3 Sm at 3.09–3.27 Å
Fe ×4 at 0.4072 0.2493 0.6723; neighbours 8 Fe at 2.48–2.63 Å, 1 Ti at 2.69 Å, 3 Sm at 3.09–3.25 Å
Fe ×4 at 0.4062 0.2512 0.1708; neighbours 9 Fe at 2.45–2.65 Å, 3 Sm at 3.09–3.25 Å
Fe ×2 at 0.0017 0.0000 0.7519; neighbours 9 Fe at 2.44–2.60 Å, 1 Ti at 2.66 Å, 2 Sm at 3.27–3.34 Å
Fe ×2 at 0.9992 0.0000 0.2498; neighbours 10 Fe at 2.44–2.61 Å, 2 Sm at 3.28 Å
Fe ×4 at 0.2501 0.7499 0.0001; neighbours 10 Fe at 2.44–2.61 Å, 2 Sm at 3.27 Å
Fe ×4 at 0.2485 0.7523 0.4994; neighbours 9 Fe at 2.44–2.59 Å, 1 Ti at 2.66 Å, 2 Sm at 3.28–3.35 Å
Fe ×4 at 0.5000 0.7905 0.0001; neighbours 10 Fe at 2.44–2.75 Å, 2 Sm at 3.03 Å
Fe ×4 at 0.5004 0.7991 0.4997; neighbours 10 Fe at 2.44–3.43 Å, 1 Ti at 2.80 Å, 2 Sm at 3.01 Å
Fe ×4 at 0.8532 0.8538 0.8534; neighbours 11 Fe at 2.44–3.49 Å, 2 Sm at 3.02 Å
Fe ×4 at 0.3523 0.3513 0.3515; neighbours 10 Fe at 2.44–3.50 Å, 1 Ti at 2.79 Å, 2 Sm at 3.01 Å
Fe ×4 at 0.1492 0.8512 0.6485; neighbours 10 Fe at 2.44–3.49 Å, 1 Ti at 2.79 Å, 2 Sm at 3.01 Å
Fe ×4 at 0.1464 0.8538 0.1464; neighbours 11 Fe at 2.45–3.50 Å, 2 Sm at 3.02 Å
Fe ×2 at 0.9038 0.0000 0.0479; neighbours 13 Fe at 2.39–2.77 Å, 1 Sm at 3.05 Å
Fe ×2 at 0.0964 0.0000 0.9530; neighbours 13 Fe at 2.39–2.78 Å, 1 Sm at 3.05 Å
Fe ×2 at 0.0980 0.0000 0.4497; neighbours 1 Ti at 2.39 Å, 12 Fe at 2.59–2.83 Å, 1 Sm at 3.02 Å
Volume 524.6 Å³ per formula unit, formation energy 23 kJ/mol

---

### YW3O8
Space group P2/c (No. 13), 24 atoms in the conventional cell
Cell: a = 5.097 Å, b = 5.631 Å, c = 10.540 Å, β = 113.76 °
Y ×2 at 0.5000 0.6872 0.7500; neighbours 6 O at 2.16–2.34 Å
W ×2 at 0.0000 0.3640 0.7500; neighbours 6 O at 1.93–2.00 Å
W ×4 at 0.2876 0.1225 0.5044; neighbours 6 O at 1.95–2.07 Å, 1 W at 2.60 Å
O ×4 at 0.7764 0.3564 0.8607; neighbours 2 W at 1.93–2.06 Å, 1 Y at 2.34 Å
O ×4 at 0.2850 0.8634 0.3697; neighbours 3 W at 1.97–2.05 Å
O ×4 at 0.2463 0.6173 0.8745; neighbours 2 W at 1.96–2.00 Å, 1 Y at 2.22 Å
O ×4 at 0.8467 0.8878 0.9001; neighbours 2 W at 1.95–2.07 Å, 1 Y at 2.16 Å
Volume 138.4 Å³ per formula unit, formation energy -2764 kJ/mol

---

### Cd2OsC6N6
Space group P-31m (No. 162), 15 atoms in the conventional cell
Cell: a = 6.311 Å, c = 6.637 Å
Cd ×2 at 0.3333 0.6667 0.5000; neighbours 6 N at 2.34 Å
Os ×1 at 0.0000 0.0000 0.0000; neighbours 6 C at 2.01 Å
C ×6 at 0.0000 0.7472 0.8157; neighbours 1 N at 1.18 Å, 1 Os at 2.01 Å
N ×6 at 0.6097 0.6097 0.3037; neighbours 1 C at 1.18 Å, 2 Cd at 2.34 Å
Volume 229.0 Å³ per formula unit, formation energy 247 kJ/mol

---

### HoAlGe
Space group Cmcm (No. 63), 12 atoms in the conventional cell
Cell: a = 4.004 Å, b = 10.323 Å, c = 5.713 Å
Ho ×4 at 0.5000 0.3114 0.7500; neighbours 5 Ge at 2.90–3.06 Å, 6 Al at 3.14–3.52 Å, 6 Ho at 3.71–4.00 Å
Al ×4 at 0.5000 0.0000 0.0000; neighbours 4 Ge at 2.70 Å, 2 Al at 2.86 Å, 6 Ho at 3.14–3.52 Å
Ge ×4 at 0.0000 0.1083 0.7500; neighbours 4 Al at 2.70 Å, 5 Ho at 2.90–3.06 Å
Volume 59.0 Å³ per formula unit, formation energy -213 kJ/mol

---

### ZrW2
Space group Fmmm (No. 69), 12 atoms in the conventional cell
Cell: a = 3.211 Å, b = 4.674 Å, c = 13.926 Å
Zr ×4 at 0.5000 0.0000 0.5000; neighbours 6 Zr at 2.84–3.21 Å, 8 W at 2.91–3.37 Å
W ×8 at 0.5000 0.0000 0.8258; neighbours 10 W at 2.65–3.21 Å, 4 Zr at 2.91–3.37 Å
Volume 52.3 Å³ per formula unit, formation energy 44 kJ/mol

---

### Mg2Ti7O15
Space group P2_1 (No. 4), 48 atoms in the conventional cell
Cell: a = 5.192 Å, b = 9.963 Å, c = 10.593 Å, β = 96.01 °
Mg ×2 at 0.0084 0.7495 0.3956; neighbours 6 O at 1.99–2.21 Å
Mg ×2 at 0.3250 0.2500 0.9336; neighbours 6 O at 1.99–2.19 Å
Ti ×2 at 0.1068 0.0654 0.3801; neighbours 6 O at 1.84–2.09 Å
Ti ×2 at 0.1054 0.4341 0.3800; neighbours 6 O at 1.89–2.11 Å
Ti ×2 at 0.2236 0.5638 0.9576; neighbours 6 O at 1.80–2.13 Å, 1 Ti at 2.89 Å
Ti ×2 at 0.2259 0.9354 0.9565; neighbours 6 O at 1.81–2.15 Å, 1 Ti at 2.89 Å
Ti ×2 at 0.4446 0.0677 0.7119; neighbours 6 O at 1.76–2.21 Å
Ti ×2 at 0.4398 0.4324 0.7115; neighbours 6 O at 1.80–2.20 Å
Ti ×2 at 0.3361 0.7525 0.7341; neighbours 6 O at 1.94–2.14 Å
O ×2 at 0.2610 0.8880 0.3487; neighbours 2 Ti at 1.80–1.98 Å, 1 Mg at 2.00 Å
O ×2 at 0.2656 0.6162 0.3470; neighbours 2 Ti at 1.76–2.04 Å, 1 Mg at 1.99 Å
O ×2 at 0.1857 0.4384 0.5696; neighbours 3 Ti at 1.89–2.09 Å, 1 Mg at 2.18 Å
O ×2 at 0.1882 0.0605 0.5629; neighbours 3 Ti at 1.94–2.11 Å, 1 Mg at 2.21 Å
O ×2 at 0.2985 0.2494 0.7414; neighbours 2 Ti at 2.00 Å, 2 Mg at 2.03 Å
O ×2 at 0.9597 0.2446 0.4083; neighbours 3 Ti at 1.98–2.07 Å, 1 Mg at 2.07 Å
O ×2 at 0.1444 0.5695 0.7730; neighbours 4 Ti at 1.96–2.20 Å
O ×2 at 0.1479 0.9321 0.7769; neighbours 4 Ti at 1.90–2.21 Å
O ×2 at 0.0737 0.3866 0.9827; neighbours 2 Ti at 1.81–1.96 Å, 1 Mg at 1.99 Å
O ×2 at 0.0766 0.1136 0.9848; neighbours 2 Ti at 1.80–1.97 Å, 1 Mg at 1.99 Å
O ×2 at 0.5814 0.8839 0.6843; neighbours 3 Ti at 1.89–2.00 Å
O ×2 at 0.5906 0.6170 0.6826; neighbours 3 Ti at 1.84–2.03 Å
O ×2 at 0.5244 0.0624 0.8967; neighbours 3 Ti at 1.92–2.15 Å, 1 Mg at 2.19 Å
O ×2 at 0.5181 0.4380 0.8954; neighbours 3 Ti at 1.95–2.13 Å, 1 Mg at 2.18 Å
O ×2 at 0.6315 0.2492 0.0726; neighbours 3 Ti at 2.03 Å, 1 Mg at 2.05 Å
Volume 272.5 Å³ per formula unit, formation energy -7506 kJ/mol

---

### YCoNi
Space group Imma (No. 74), 12 atoms in the conventional cell
Cell: a = 4.952 Å, b = 5.107 Å, c = 7.320 Å
Y ×4 at 0.5000 0.7500 0.6224; neighbours 6 Ni at 2.93–3.04 Å, 6 Co at 2.99 Å, 4 Y at 3.10–3.12 Å
Co ×4 at 0.7500 0.7500 0.2500; neighbours 2 Co at 2.48 Å, 4 Ni at 2.55 Å, 6 Y at 2.99 Å
Ni ×4 at 0.5000 0.0000 0.0000; neighbours 4 Co at 2.55 Å, 2 Ni at 2.55 Å, 6 Y at 2.93–3.04 Å
Volume 46.3 Å³ per formula unit, formation energy -84 kJ/mol

---

### LuCo2Ge2
Space group I4/mmm (No. 139), 10 atoms in the conventional cell
Cell: a = 3.898 Å, c = 10.026 Å
Lu ×2 at 0.5000 0.5000 0.5000; neighbours 10 Ge at 3.02–3.77 Å, 8 Co at 3.17 Å, 4 Lu at 3.90 Å
Co ×4 at 0.0000 0.5000 0.2500; neighbours 4 Ge at 2.32 Å, 4 Co at 2.76 Å, 4 Lu at 3.17 Å
Ge ×4 at 0.0000 0.0000 0.3758; neighbours 4 Co at 2.32 Å, 1 Ge at 2.49 Å, 5 Lu at 3.02–3.77 Å
Volume 76.1 Å³ per formula unit, formation energy -313 kJ/mol

* * *

Isostructural QSmTl2, Q = Ce, Pr, Nd, Pm, Dy, Er and Lu, Fm-3m (No. 225) (±0.05 eV/atom)

{"compound": "CeSmTl2", "a (Å)": "7.697", "volume per formula unit (Å³)": "114.0", "Q–Tl distance (Å)": "3.33", "formation energy from the elements (eV/atom)": "-0.551"}
{"compound": "PrSmTl2", "a (Å)": "7.667", "volume per formula unit (Å³)": "112.7", "Q–Tl distance (Å)": "3.32", "formation energy from the elements (eV/atom)": "-0.572"}
{"compound": "NdSmTl2", "a (Å)": "7.648", "volume per formula unit (Å³)": "111.8", "Q–Tl distance (Å)": "3.31", "formation energy from the elements (eV/atom)": "-0.574"}
{"compound": "PmSmTl2", "a (Å)": "7.628", "volume per formula unit (Å³)": "111.0", "Q–Tl distance (Å)": "3.30", "formation energy from the elements (eV/atom)": "-0.570"}
{"compound": "DySmTl2", "a (Å)": "7.558", "volume per formula unit (Å³)": "107.9", "Q–Tl distance (Å)": "3.27", "formation energy from the elements (eV/atom)": "-0.549"}
{"compound": "ErSmTl2", "a (Å)": "7.539", "volume per formula unit (Å³)": "107.1", "Q–Tl distance (Å)": "3.26", "formation energy from the elements (eV/atom)": "-0.530"}
{"compound": "LuSmTl2", "a (Å)": "7.499", "volume per formula unit (Å³)": "105.4", "Q–Tl distance (Å)": "3.25", "formation energy from the elements (eV/atom)": "-0.504"}

* * *

Crystal structures of TlSmMo2O8 (±1.9 kcal/mol)

a) Pbcn, 191.1 Å³ per formula unit, relative energy 0.0 kcal/mol
   Sm: 8 O at 2.33–2.55 Å
   Tl: 6 O at 2.77–2.91 Å
   Mo: 5 O at 1.72–2.67 Å
   O: 1 Mo at 1.72 Å, 2 Tl at 2.77–2.81 Å
   O: 1 Mo at 1.84 Å, 2 Sm at 2.42–2.55 Å
   O: 1 Mo at 1.76 Å, 1 Sm at 2.37 Å
   O: 2 Mo at 1.79–2.67 Å, 1 Sm at 2.33 Å, 1 Tl at 2.91 Å

b) P4/nnc, 182.5 Å³ per formula unit, relative energy 1.4 kcal/mol
   Sm: 8 O at 2.41 Å
   Tl: 8 O at 2.98 Å
   Mo: 4 O at 1.77 Å
   O: 1 Mo at 1.77 Å, 1 Sm at 2.41 Å, 1 Tl at 2.98 Å